Relaxed crystal structures (calculated, machine-learned potential, ±1.2 kcal/mol per atom)

Mg6BiSiO8
Space group P1 (No. 1), 16 atoms in the conventional cell
Cell: a = 4.127 Å, b = 4.174 Å, c = 10.590 Å, α = 89.84 °, β = 79.81 °, γ = 89.82 °
Mg ×1 at 0.0327 0.9919 0.4864; neighbours 5 O at 1.97–2.11 Å
Mg ×1 at 0.5228 0.4906 0.5047; neighbours 6 O at 2.06–2.09 Å
Mg ×1 at 0.9234 0.4968 0.7165; neighbours 6 O at 2.04–2.21 Å
Mg ×1 at 0.1145 0.4917 0.3030; neighbours 5 O at 2.06–2.18 Å
Mg ×1 at 0.4354 0.9876 0.7115; neighbours 5 O at 2.00–2.15 Å
Mg ×1 at 0.6345 0.9941 0.2605; neighbours 5 O at 2.09–2.14 Å
Si ×1 at 0.9260 0.0824 0.9255; neighbours 3 O at 1.63–1.75 Å
Bi ×1 at 0.2959 0.6120 0.0152; neighbours 4 O at 2.29–2.81 Å
O ×1 at 0.9073 0.9833 0.7668; neighbours 1 Si at 1.75 Å, 4 Mg at 2.10–2.21 Å
O ×1 at 0.1173 0.9937 0.2976; neighbours 5 Mg at 1.97–2.10 Å
O ×1 at 0.4297 0.4879 0.7048; neighbours 5 Mg at 2.06–2.09 Å
O ×1 at 0.6148 0.4921 0.3038; neighbours 5 Mg at 2.06–2.14 Å
O ×1 at 0.8038 0.4512 0.9110; neighbours 1 Si at 1.63 Å, 1 Mg at 2.04 Å, 2 Bi at 2.29–2.57 Å
O ×1 at 0.0195 0.4921 0.5121; neighbours 6 Mg at 2.06–2.18 Å
O ×1 at 0.7047 0.9621 0.0604; neighbours 1 Si at 1.63 Å, 1 Mg at 2.09 Å, 2 Bi at 2.35–2.81 Å
O ×1 at 0.5177 0.9905 0.5201; neighbours 5 Mg at 2.00–2.09 Å
Volume 179.5 Å³ per formula unit, formation energy -940 kcal/mol

Rb2TlAlH6
Space group Fm-3m (No. 225), 40 atoms in the conventional cell
Cell: a = 8.495 Å
Rb ×8 at 0.7500 0.7500 0.2500; neighbours 12 H at 3.02 Å
Al ×4 at 0.5000 0.0000 0.0000; neighbours 6 H at 1.77 Å
Tl ×4 at 0.0000 0.0000 0.0000; neighbours 6 H at 2.48 Å
H ×24 at 0.7078 0.0000 0.0000; neighbours 1 Al at 1.77 Å, 1 Tl at 2.48 Å, 4 Rb at 3.02 Å
Volume 153.3 Å³ per formula unit, formation energy -28 kcal/mol

SmAl
Space group Pbcm (No. 57), 16 atoms in the conventional cell
Cell: a = 5.894 Å, b = 11.586 Å, c = 5.624 Å
Sm ×4 at 0.1615 0.5124 0.7500; neighbours 8 Al at 3.11–3.39 Å, 9 Sm at 3.31–4.89 Å
Sm ×4 at 0.4018 0.8329 0.7500; neighbours 8 Al at 3.11–3.52 Å, 9 Sm at 3.31–4.92 Å
Al ×4 at 0.9253 0.7500 0.5000; neighbours 4 Al at 2.73–2.81 Å, 8 Sm at 3.28–3.52 Å
Al ×4 at 0.6609 0.5991 0.7500; neighbours 2 Al at 2.73 Å, 8 Sm at 3.11–3.30 Å
Volume 48.0 Å³ per formula unit, formation energy -22 kcal/mol